Relaxed crystal structures (calculated, from a machine-learned potential, ±1.2 kcal/mol per atom)

### Er16In4Ir4O
Space group F-43m (No. 216), 100 atoms in the conventional cell
Cell: a = 13.371 Å
Er ×16 at 0.9004 0.4004 0.9004; neighbours 3 Ir at 2.79 Å, 3 In at 3.37 Å, 9 Er at 3.45–3.77 Å
Er ×24 at 0.6846 0.5000 0.0000; neighbours 1 O at 2.47 Å, 2 In at 3.17 Å, 2 Ir at 3.44 Å, 10 Er at 3.45–3.54 Å
Er ×24 at 0.0581 0.2500 0.7500; neighbours 2 Ir at 2.75 Å, 2 In at 3.39 Å, 10 Er at 3.54–3.63 Å
In ×16 at 0.1672 0.1672 0.1672; neighbours 3 In at 3.13 Å, 9 Er at 3.17–3.39 Å
Ir ×16 at 0.6089 0.1089 0.1089; neighbours 9 Er at 2.75–3.44 Å
O ×4 at 0.5000 0.5000 0.0000; neighbours 6 Er at 2.47 Å
Volume 597.7 Å³ per formula unit, formation energy -484 kcal/mol

### Li2CeTl
Space group Fm-3m (No. 225), 16 atoms in the conventional cell
Cell: a = 6.955 Å
Li ×8 at 0.2500 0.2500 0.7500; neighbours 4 Tl at 3.01 Å, 4 Ce at 3.01 Å
Ce ×4 at 0.0000 0.5000 0.5000; neighbours 8 Li at 3.01 Å, 6 Tl at 3.48 Å, 12 Ce at 4.92 Å
Tl ×4 at 0.0000 0.0000 0.5000; neighbours 8 Li at 3.01 Å, 6 Ce at 3.48 Å
Volume 84.1 Å³ per formula unit, formation energy -30 kcal/mol

### RbLiCrO4
Space group P31c (No. 159), 14 atoms in the conventional cell
Cell: a = 5.338 Å, c = 9.147 Å
Rb ×2 at 0.0000 0.0000 0.4935; neighbours 9 O at 2.93–3.09 Å
Li ×2 at 0.6667 0.3333 0.6811; neighbours 4 O at 1.91–1.93 Å
Cr ×2 at 0.3333 0.6667 0.7915; neighbours 4 O at 1.65 Å
O ×6 at 0.6219 0.9635 0.7345; neighbours 1 Cr at 1.65 Å, 1 Li at 1.93 Å, 2 Rb at 2.93–3.05 Å
O ×2 at 0.6667 0.3333 0.4719; neighbours 1 Cr at 1.65 Å, 1 Li at 1.91 Å, 3 Rb at 3.09 Å
Volume 112.9 Å³ per formula unit, formation energy -336 kcal/mol

### Li2MnP2O7
Space group P-1 (No. 2), 24 atoms in the conventional cell
Cell: a = 5.324 Å, b = 6.561 Å, c = 8.698 Å, α = 106.98 °, β = 99.39 °, γ = 107.41 °
Li ×2 at 0.2122 0.7948 0.9676; neighbours 4 O at 1.94–2.28 Å
Li ×2 at 0.3084 0.2046 0.7677; neighbours 4 O at 1.86–2.05 Å
Mn ×2 at 0.0982 0.6102 0.3581; neighbours 6 O at 2.11–2.30 Å
P ×2 at 0.2480 0.1639 0.4111; neighbours 4 O at 1.51–1.60 Å
P ×2 at 0.6111 0.6937 0.8699; neighbours 4 O at 1.51–1.61 Å
O ×2 at 0.0669 0.9132 0.3353; neighbours 1 P at 1.51 Å, 1 Li at 1.86 Å, 1 Mn at 2.11 Å
O ×2 at 0.0813 0.3186 0.4310; neighbours 1 P at 1.53 Å, 2 Mn at 2.17–2.20 Å
O ×2 at 0.3226 0.5248 0.8332; neighbours 1 P at 1.52 Å, 2 Li at 1.98–2.12 Å, 1 Mn at 2.30 Å
O ×2 at 0.1673 0.4062 0.1351; neighbours 1 P at 1.51 Å, 1 Li at 1.94 Å, 1 Mn at 2.17 Å
O ×2 at 0.3255 0.1095 0.9671; neighbours 1 P at 1.52 Å, 3 Li at 1.97–2.28 Å
O ×2 at 0.5358 0.7756 0.4302; neighbours 1 P at 1.51 Å, 1 Li at 2.05 Å, 1 Mn at 2.15 Å
O ×2 at 0.5890 0.7960 0.7236; neighbours 2 P at 1.60 Å
Volume 133.3 Å³ per formula unit, formation energy -709 kcal/mol